## Crystal structures of KLaP4O12 (calculated, machine-learned potential, ±12 kJ/mol)

1) Cc, 270.2 Å³ per formula unit, energy above the lowest 39.6 kJ/mol
   K: 10 O at 2.64–3.37 Å
   La: 8 O at 2.43–2.57 Å
   P: 4 O at 1.48–1.61 Å
   O: 1 to 2 P at 1.48–1.61 Å, 0 to 1 La at 2.43–2.57 Å, 0 to 2 K at 2.64–3.37 Å

2) P2_1, 249.5 Å³ per formula unit, energy above the lowest 0.0 kJ/mol
   K: 8 O at 2.78–3.12 Å
   La: 8 O at 2.42–2.56 Å
   P: 4 O at 1.48–1.60 Å
   O: 1 to 2 P at 1.48–1.60 Å, 0 to 1 La at 2.42–2.56 Å, 0 to 1 K at 2.78–3.12 Å

* * *

## Crystal structures of KLaPrSbO6 (±6 kJ/mol)

a) P4_2, 147.8 Å³ per formula unit, energy above the lowest 0.0 kJ/mol
   K: 12 O at 2.73–3.37 Å
   La: 8 O at 2.41–2.80 Å
   Pr: 6 O at 2.28–2.39 Å
   Sb: 6 O at 1.97–2.02 Å
   O: 1 Sb at 1.97–2.02 Å, 1 Pr at 2.28–2.39 Å, 1 to 2 La at 2.41–2.80 Å, 2 K at 2.73–3.37 Å
b) F-43m, 149.4 Å³ per formula unit, energy above the lowest 141.1 kJ/mol
   K: 12 O at 2.98 Å
   La: 12 O at 2.98 Å
   Pr: 6 O at 2.26 Å
   Sb: 6 O at 1.96 Å
   O: 1 Sb at 1.96 Å, 1 Pr at 2.26 Å, 2 La at 2.98 Å, 2 K at 2.98 Å
c) P4_2/nnm, 147.7 Å³ per formula unit, energy above the lowest 6.4 kJ/mol
   K: 12 O at 2.78–3.32 Å
   La: 8 to 12 O at 2.42–3.18 Å
   Pr: 6 O at 2.31 Å
   Sb: 6 O at 1.98–1.99 Å
   O: 1 Sb at 1.98–1.99 Å, 1 Pr at 2.31 Å, 1 to 2 La at 2.42–3.18 Å, 2 K at 2.78–3.32 Å

* * *

## Crystal structures of KLaSiS4 (±1.1 kcal/mol)

a) P2_1/m, 175.6 Å³ per formula unit, relative energy 0.1 kcal/mol; a = 6.550 Å, b = 6.531 Å, c = 8.604 Å, β = 107.4 °
   K (0.779, 0.750, 0.567): 8 S at 3.22–3.40 Å
   La (0.733, 0.750, 0.053): 9 S at 2.88–3.90 Å
   Si (0.290, 0.750, 0.190): 4 S at 2.09–2.13 Å
   S (0.500, 0.503, 0.770): 1 Si at 2.11 Å, 2 La at 2.94–2.97 Å, 2 K at 3.30–3.36 Å
   S (0.094, 0.750, 0.343): 1 Si at 2.09 Å, 1 La at 2.88 Å, 3 K at 3.22–3.40 Å
   S (0.111, 0.750, 0.938): 1 Si at 2.13 Å, 4 La at 2.92–3.90 Å, 1 K at 3.28 Å
b) P2_1, 176.6 Å³ per formula unit, relative energy 0.0 kcal/mol; a = 6.547 Å, b = 6.581 Å, c = 8.597 Å, β = 107.5 °
   K (0.279, 0.971, 0.068): 8 S at 3.22–3.48 Å
   La (0.768, 0.485, 0.448): 8 S at 2.88–3.75 Å
   Si (0.211, 0.464, 0.310): 4 S at 2.09–2.13 Å
   S (0.406, 0.462, 0.157): 1 Si at 2.09 Å, 1 La at 2.88 Å, 3 K at 3.22–3.48 Å
   S (0.987, 0.222, 0.265): 1 Si at 2.12 Å, 2 La at 2.95–2.98 Å, 2 K at 3.30–3.35 Å
   S (0.014, 0.725, 0.275): 1 Si at 2.12 Å, 2 La at 2.93–2.96 Å, 2 K at 3.27–3.43 Å
   S (0.608, 0.938, 0.439): 1 Si at 2.13 Å, 3 La at 2.93–3.75 Å, 1 K at 3.27 Å

* * *

## Crystal structures of KLaYBiO6 (±6 kJ/mol)

1) P4_2nm, 148.0 Å³ per formula unit, relative energy 0.0 kJ/mol; a = 8.450 Å, c = 8.294 Å
   K: 12 O at 2.73–3.35 Å
   La: 8 O at 2.43–2.74 Å
   Y: 6 O at 2.19–2.28 Å
   Bi: 6 O at 2.06–2.11 Å
   O: 1 Bi at 2.06–2.11 Å, 1 Y at 2.19–2.28 Å, 1 to 2 La at 2.43–2.74 Å, 2 K at 2.73–3.35 Å

2) F-43m, 148.7 Å³ per formula unit, relative energy 153.5 kJ/mol; a = 8.410 Å
   K: 12 O at 2.97 Å
   La: 12 O at 2.97 Å
   Y: 6 O at 2.16 Å
   Bi: 6 O at 2.04 Å
   O: 1 Bi at 2.04 Å, 1 Y at 2.16 Å, 2 K at 2.97 Å, 2 La at 2.97 Å

* * *

## Crystal structures of KLi2FeO3 (±1.1 kcal/mol)

A) Pnma, 83.5 Å³ per formula unit, energy above the lowest 5.0 kcal/mol; a = 6.448 Å, b = 6.004 Å, c = 8.632 Å
   K (0.175, 0.750, 0.002): 10 O at 2.58–3.39 Å
   Li (0.004, 0.503, 0.731): 3 O at 1.98 Å
   Fe (0.182, 0.750, 0.499): 4 O at 1.84–1.91 Å
   O (0.000, 0.000, 0.500): 2 Fe at 1.91 Å, 2 Li at 2.00 Å, 2 K at 2.58 Å
   O (0.164, 0.250, 0.179): 1 Fe at 1.85 Å, 2 Li at 1.99 Å, 4 K at 2.69–3.37 Å
   O (0.161, 0.250, 0.820): 1 Fe at 1.84 Å, 2 Li at 1.98 Å, 4 K at 2.66–3.39 Å
B) P2_1/m, 83.6 Å³ per formula unit, energy above the lowest 0.0 kcal/mol; a = 5.408 Å, b = 5.911 Å, c = 5.445 Å, β = 106.1 °
   K (0.265, 0.750, 0.886): 8 O at 2.64–3.34 Å
   Li (0.698, 0.534, 0.668): 4 O at 2.00–2.09 Å
   Fe (0.830, 0.750, 0.308): 4 O at 1.83–1.89 Å
   O (0.000, 0.000, 0.500): 2 Fe at 1.89 Å, 2 Li at 2.09 Å, 2 K at 2.64 Å
   O (0.215, 0.250, 0.038): 1 Fe at 1.83 Å, 2 Li at 2.00 Å, 4 K at 2.73–3.10 Å
   O (0.486, 0.250, 0.611): 1 Fe at 1.88 Å, 4 Li at 2.01 Å, 2 K at 2.70–3.34 Å
C) Cmcm, 83.5 Å³ per formula unit, energy above the lowest 5.0 kcal/mol; a = 8.632 Å, b = 6.448 Å, c = 6.003 Å
   K (0.500, 0.675, 0.750): 10 O at 2.58–3.38 Å
   Li (0.769, 0.500, 0.500): 3 O at 1.99 Å
   Fe (0.500, 0.818, 0.250): 4 O at 1.84–1.91 Å
   O (0.500, 0.000, 0.000): 2 Fe at 1.91 Å, 2 Li at 2.00 Å, 2 K at 2.58 Å
   O (0.321, 0.663, 0.250): 1 Fe at 1.84 Å, 2 Li at 1.99 Å, 4 K at 2.67–3.38 Å

* * *

## Crystal structures of KLi6BiO6 (±2 kcal/mol)

a) P-1, 152.2 Å³ per formula unit, energy above the lowest 40.9 kcal/mol; a = 5.180 Å, b = 5.565 Å, c = 5.995 Å, α = 79.9 °, β = 79.0 °, γ = 64.5 °
   K (0.000, 0.500, 0.500): 6 O at 2.51–2.82 Å
   Li (0.551, 0.678, 0.844): 4 O at 1.90–2.07 Å
   Li (0.246, 0.373, 0.864): 4 O at 1.91–2.16 Å
   Li (0.326, 0.955, 0.366): 4 O at 1.96–2.15 Å
   Bi (0.000, 0.000, 0.000): 6 O at 2.09–2.14 Å
   O (0.919, 0.736, 0.844): 4 Li at 1.91–2.07 Å, 1 Bi at 2.09 Å, 1 K at 2.51 Å
   O (0.348, 0.692, 0.165): 4 Li at 1.90–2.01 Å, 1 Bi at 2.14 Å, 1 K at 2.82 Å
   O (0.704, 0.972, 0.287): 4 Li at 1.95–2.16 Å, 1 Bi at 2.11 Å, 1 K at 2.64 Å

b) R-3m, 145.8 Å³ per formula unit, energy above the lowest 0.0 kcal/mol; a = 8.352 Å, c = 7.242 Å
   K (0.000, 0.000, 0.500): 12 O at 3.05 Å
   Li (0.678, 0.667, 0.667): 4 O at 1.93–1.96 Å
   Bi (0.000, 0.000, 0.000): 6 O at 2.10 Å
   O (0.421, 0.211, 0.489): 4 Li at 1.93–1.96 Å, 1 Bi at 2.10 Å, 2 K at 3.05 Å